# Relaxed crystal structure (computed, machine-learned potential, ±3 kJ/mol per atom)

Li9Co5Mn2O16
Space group P1 (No. 1), 32 atoms in the conventional cell
Cell: a = 4.951 Å, b = 5.610 Å, c = 9.377 Å, α = 90.01 °, β = 100.84 °, γ = 90.07 °
Li ×1 at 0.4992 0.7413 0.0055; neighbours 6 O at 2.02–2.14 Å
Li ×1 at 0.2565 0.4929 0.7429; neighbours 6 O at 1.92–2.18 Å
Li ×1 at 0.5000 0.2589 0.0037; neighbours 6 O at 2.03–2.15 Å
Li ×1 at 0.2572 0.0078 0.7335; neighbours 6 O at 1.95–2.24 Å
Li ×1 at 0.7422 0.0008 0.2699; neighbours 6 O at 1.95–2.24 Å
Li ×1 at 0.7427 0.5009 0.2596; neighbours 6 O at 1.93–2.18 Å
Li ×1 at 0.0024 0.2372 0.4950; neighbours 6 O at 2.01–2.17 Å
Li ×1 at 0.9960 0.7634 0.4901; neighbours 6 O at 1.99–2.20 Å
Li ×1 at 0.4943 0.0047 0.4951; neighbours 6 O at 1.97–2.09 Å
Mn ×1 at 0.0025 0.0006 0.0027; neighbours 6 O at 1.88–1.94 Å
Mn ×1 at 0.7451 0.7509 0.7427; neighbours 6 O at 1.82–2.00 Å
Co ×1 at 0.5012 0.4989 0.4991; neighbours 6 O at 1.89–1.95 Å
Co ×1 at 0.2502 0.2495 0.2528; neighbours 6 O at 1.88–1.97 Å
Co ×1 at 0.0008 0.4997 0.0005; neighbours 6 O at 1.89–1.92 Å
Co ×1 at 0.7499 0.2482 0.7483; neighbours 6 O at 1.87–1.97 Å
Co ×1 at 0.2505 0.7506 0.2529; neighbours 6 O at 1.88–1.97 Å
O ×1 at 0.3474 0.0001 0.1279; neighbours 1 Mn at 1.88 Å, 2 Co at 1.94 Å, 3 Li at 2.08–2.15 Å
O ×1 at 0.1036 0.7511 0.8830; neighbours 1 Co at 1.92 Å, 2 Mn at 1.92–2.00 Å, 3 Li at 2.08–2.24 Å
O ×1 at 0.3450 0.4999 0.1285; neighbours 3 Co at 1.89–1.94 Å, 3 Li at 2.02–2.12 Å
O ×1 at 0.1049 0.2478 0.8840; neighbours 1 Mn at 1.91 Å, 2 Co at 1.92–1.97 Å, 3 Li at 2.06–2.18 Å
O ×1 at 0.5986 0.2633 0.3737; neighbours 2 Co at 1.88 Å, 4 Li at 1.93–2.11 Å
O ×1 at 0.5989 0.7389 0.3740; neighbours 2 Co at 1.88–1.91 Å, 4 Li at 1.93–2.06 Å
O ×1 at 0.8538 0.5002 0.6317; neighbours 1 Mn at 1.89 Å, 2 Co at 1.92–1.94 Å, 3 Li at 2.07–2.19 Å
O ×1 at 0.8703 0.9947 0.6392; neighbours 1 Mn at 1.85 Å, 1 Co at 1.91 Å, 4 Li at 1.95–2.11 Å
O ×1 at 0.6533 0.5001 0.8703; neighbours 2 Co at 1.91–1.93 Å, 1 Mn at 1.95 Å, 3 Li at 2.08–2.10 Å
O ×1 at 0.4035 0.2608 0.6272; neighbours 2 Co at 1.87–1.92 Å, 4 Li at 1.92–2.14 Å
O ×1 at 0.6512 0.9975 0.8708; neighbours 2 Mn at 1.94 Å, 1 Co at 1.94 Å, 3 Li at 2.13–2.15 Å
O ×1 at 0.4038 0.7401 0.6307; neighbours 1 Mn at 1.82 Å, 1 Co at 1.95 Å, 4 Li at 1.96–2.20 Å
O ×1 at 0.8951 0.7508 0.1163; neighbours 1 Mn at 1.89 Å, 2 Co at 1.91–1.97 Å, 3 Li at 2.04–2.24 Å
O ×1 at 0.8948 0.2485 0.1162; neighbours 1 Mn at 1.89 Å, 2 Co at 1.91–1.97 Å, 3 Li at 2.04–2.23 Å
O ×1 at 0.1304 0.9998 0.3618; neighbours 2 Co at 1.89 Å, 4 Li at 1.95–2.01 Å
O ×1 at 0.1545 0.5000 0.3702; neighbours 3 Co at 1.90 Å, 3 Li at 2.10 Å
Volume 255.8 Å³ per formula unit, formation energy -5847 kJ/mol

# Relaxed crystal structures

Li2CoMn3O8
Space group P2_13 (No. 198), 56 atoms in the conventional cell
Cell: a = 8.137 Å
Li ×4 at 0.1249 0.8751 0.3751; neighbours 6 O at 2.07 Å
Li ×4 at 0.2531 0.7531 0.7469; neighbours 4 O at 1.94 Å
Mn ×12 at 0.1250 0.6228 0.1215; neighbours 6 O at 1.84–1.96 Å
Co ×4 at 0.9955 0.5045 0.4955; neighbours 4 O at 1.93–1.96 Å
O ×12 at 0.1004 0.1285 0.3930; neighbours 2 Mn at 1.84–1.88 Å, 2 Li at 1.94–2.08 Å
O ×4 at 0.1147 0.6147 0.8853; neighbours 3 Mn at 1.92 Å, 1 Li at 1.95 Å
O ×12 at 0.1221 0.1491 0.8586; neighbours 2 Mn at 1.87–1.93 Å, 1 Co at 1.93 Å, 1 Li at 2.07 Å
O ×4 at 0.1349 0.3651 0.6349; neighbours 3 Mn at 1.96 Å, 1 Co at 1.96 Å
Volume 134.7 Å³ per formula unit, formation energy -2651 kJ/mol
Same arrangement of atoms: Li2NiFe3O8, Li2ZnMn3O8, Li2FeTi3O8, Li2CoTi3O8

---

Li9Co5Mn2O16
Space group Cm (No. 8), 64 atoms in the conventional cell
Cell: a = 20.477 Å, b = 2.843 Å, c = 9.703 Å, β = 107.69 °
Li ×2 at 0.0617 0.5000 0.8194; neighbours 6 O at 2.01–2.18 Å
Li ×2 at 0.1896 0.5000 0.4143; neighbours 6 O at 1.95–2.31 Å
Li ×2 at 0.3156 0.5000 0.0843; neighbours 6 O at 1.95–2.34 Å
Li ×2 at 0.1982 0.0000 0.9484; neighbours 6 O at 1.90–2.46 Å
Li ×2 at 0.3080 0.0000 0.5577; neighbours 6 O at 1.95–2.32 Å
Li ×2 at 0.4369 0.0000 0.2064; neighbours 6 O at 1.88–2.33 Å
Li ×2 at 0.4342 0.5000 0.6713; neighbours 6 O at 1.94–2.23 Å
Li ×2 at 0.0620 0.0000 0.3051; neighbours 6 O at 1.92–2.24 Å
Li ×2 at 0.2520 0.0000 0.2492; neighbours 6 O at 2.06–2.17 Å
Mn ×2 at 0.4956 0.5000 0.9982; neighbours 6 O at 1.86–1.94 Å
Mn ×2 at 0.1266 0.0000 0.6263; neighbours 6 O at 1.89–1.93 Å
Co ×2 at 0.3721 0.0000 0.8709; neighbours 6 O at 1.89–1.94 Å
Co ×2 at 0.0033 0.5000 0.5028; neighbours 6 O at 1.87–1.97 Å
Co ×2 at 0.1364 0.5000 0.1256; neighbours 6 O at 1.77–2.41 Å
Co ×2 at 0.2503 0.5000 0.7495; neighbours 6 O at 1.90–1.96 Å
Co ×2 at 0.3645 0.5000 0.3759; neighbours 6 O at 1.78–2.34 Å
O ×2 at 0.4646 0.0000 0.8571; neighbours 1 Co at 1.94 Å, 2 Mn at 1.94 Å, 3 Li at 2.13–2.23 Å
O ×2 at 0.0975 0.5000 0.4907; neighbours 2 Mn at 1.91 Å, 1 Co at 1.97 Å, 3 Li at 2.23 Å
O ×2 at 0.2149 0.5000 0.0852; neighbours 1 Co at 1.77 Å, 5 Li at 1.90–2.10 Å
O ×2 at 0.0819 0.0000 0.9733; neighbours 1 Mn at 1.86 Å, 3 Li at 2.01–2.46 Å, 2 Co at 2.11 Å
O ×2 at 0.2169 0.0000 0.6118; neighbours 1 Mn at 1.90 Å, 2 Co at 1.93 Å, 3 Li at 2.08–2.31 Å
O ×2 at 0.3485 0.0000 0.2259; neighbours 4 Li at 1.88–2.06 Å, 2 Co at 1.99 Å
O ×2 at 0.3405 0.5000 0.7343; neighbours 3 Co at 1.90–1.92 Å, 3 Li at 2.17 Å
O ×2 at 0.4777 0.5000 0.3681; neighbours 3 Co at 1.89–2.34 Å, 3 Li at 2.00–2.09 Å
O ×2 at 0.1572 0.5000 0.7650; neighbours 2 Mn at 1.93 Å, 1 Co at 1.96 Å, 3 Li at 2.18–2.23 Å
O ×2 at 0.2849 0.5000 0.4139; neighbours 1 Co at 1.78 Å, 5 Li at 1.95–2.09 Å
O ×2 at 0.4035 0.5000 0.0072; neighbours 2 Co at 1.91 Å, 1 Mn at 1.92 Å, 3 Li at 2.15–2.33 Å
O ×2 at 0.2818 0.0000 0.8835; neighbours 3 Co at 1.89 Å, 3 Li at 2.00–2.34 Å
O ×2 at 0.4163 0.0000 0.5280; neighbours 3 Co at 1.87–2.09 Å, 3 Li at 1.94–2.32 Å
O ×2 at 0.0199 0.5000 0.1334; neighbours 2 Mn at 1.90 Å, 3 Li at 2.03–2.16 Å, 1 Co at 2.41 Å
O ×2 at 0.0375 0.0000 0.6463; neighbours 1 Mn at 1.89 Å, 2 Co at 1.96 Å, 3 Li at 2.14–2.20 Å
O ×2 at 0.1495 0.0000 0.2713; neighbours 4 Li at 1.92–2.17 Å, 2 Co at 1.96 Å
Volume 269.1 Å³ per formula unit, formation energy -5664 kJ/mol

---

Li6CoMn3O10
Space group P1 (No. 1), 20 atoms in the conventional cell
Cell: a = 4.966 Å, b = 4.975 Å, c = 7.464 Å, α = 102.51 °, β = 109.38 °, γ = 99.02 °
Li ×1 at 0.2006 0.5037 0.9061; neighbours 6 O at 2.00–2.18 Å
Li ×1 at 0.7919 0.5099 0.1051; neighbours 6 O at 2.03–2.16 Å
Li ×1 at 0.4134 0.4963 0.2980; neighbours 6 O at 2.05–2.17 Å
Li ×1 at 0.9754 0.4853 0.4927; neighbours 6 O at 1.98–2.28 Å
Li ×1 at 0.6093 0.5021 0.7000; neighbours 6 O at 1.98–2.19 Å
Li ×1 at 0.6013 0.9986 0.2030; neighbours 6 O at 2.01–2.09 Å
Mn ×1 at 0.0002 0.0018 0.0001; neighbours 6 O at 1.90–1.92 Å, 1 Mn at 2.79 Å
Mn ×1 at 0.1988 0.9991 0.3957; neighbours 6 O at 1.88–1.93 Å, 1 Mn at 2.79 Å
Mn ×1 at 0.4020 0.0008 0.8027; neighbours 6 O at 1.90–2.08 Å
Co ×1 at 0.7999 0.9995 0.5986; neighbours 6 O at 1.91–1.94 Å
O ×1 at 0.9879 0.7684 0.7563; neighbours 2 Mn at 1.91–2.07 Å, 1 Co at 1.94 Å, 3 Li at 1.98–2.13 Å
O ×1 at 0.6159 0.7771 0.9449; neighbours 2 Mn at 1.90 Å, 4 Li at 2.02–2.18 Å
O ×1 at 0.1818 0.7731 0.1533; neighbours 2 Mn at 1.88–1.90 Å, 4 Li at 2.03–2.17 Å
O ×1 at 0.8282 0.7732 0.3666; neighbours 1 Co at 1.91 Å, 1 Mn at 1.92 Å, 4 Li at 1.98–2.12 Å
O ×1 at 0.4130 0.7836 0.5523; neighbours 1 Co at 1.93 Å, 2 Mn at 1.93–1.97 Å, 3 Li at 2.12–2.28 Å
O ×1 at 0.3762 0.2263 0.0352; neighbours 2 Mn at 1.91–1.92 Å, 4 Li at 2.00–2.14 Å
O ×1 at 0.0191 0.2283 0.2459; neighbours 2 Mn at 1.89 Å, 4 Li at 2.05–2.16 Å
O ×1 at 0.5837 0.2223 0.4561; neighbours 1 Mn at 1.91 Å, 1 Co at 1.91 Å, 4 Li at 1.99–2.09 Å
O ×1 at 0.1839 0.2180 0.6384; neighbours 2 Mn at 1.93–1.98 Å, 1 Co at 1.93 Å, 3 Li at 2.08–2.19 Å
O ×1 at 0.8174 0.2325 0.8490; neighbours 2 Mn at 1.90–2.08 Å, 1 Co at 1.94 Å, 3 Li at 2.01–2.16 Å
Volume 164.5 Å³ per formula unit, formation energy -4043 kJ/mol

---

Li7Co3Mn2O12
Space group P1 (No. 1), 24 atoms in the conventional cell
Cell: a = 5.618 Å, b = 5.702 Å, c = 7.416 Å, α = 67.93 °, β = 79.04 °, γ = 60.54 °
Li ×1 at 0.4987 0.4960 0.0042; neighbours 6 O at 2.06–2.14 Å
Li ×1 at 0.0082 0.4904 0.0063; neighbours 6 O at 2.04–2.15 Å
Li ×1 at 0.1649 0.5024 0.3279; neighbours 6 O at 1.97–2.13 Å
Li ×1 at 0.6601 0.5261 0.3187; neighbours 6 O at 2.00–2.20 Å
Li ×1 at 0.8369 0.4965 0.6675; neighbours 6 O at 1.99–2.13 Å
Li ×1 at 0.3340 0.4857 0.6755; neighbours 6 O at 2.03–2.18 Å
Li ×1 at 0.4972 0.0024 0.0030; neighbours 6 O at 1.99–2.06 Å
Mn ×1 at 0.0034 0.9984 0.0034; neighbours 6 O at 1.87–1.94 Å
Mn ×1 at 0.8273 0.9980 0.6691; neighbours 6 O at 1.85–1.94 Å
Co ×1 at 0.6642 0.0024 0.3309; neighbours 6 O at 1.88–1.95 Å
Co ×1 at 0.1692 0.0021 0.3309; neighbours 6 O at 1.89–1.94 Å
Co ×1 at 0.3337 0.9986 0.6680; neighbours 6 O at 1.91–1.94 Å
O ×1 at 0.6917 0.2256 0.8297; neighbours 2 Mn at 1.88–1.94 Å, 4 Li at 1.99–2.13 Å
O ×1 at 0.1656 0.2249 0.8346; neighbours 1 Mn at 1.89 Å, 1 Co at 1.91 Å, 4 Li at 1.99–2.10 Å
O ×1 at 0.3412 0.2288 0.1837; neighbours 2 Co at 1.88 Å, 4 Li at 1.97–2.06 Å
O ×1 at 0.8464 0.2230 0.1696; neighbours 1 Mn at 1.90 Å, 2 Co at 1.93 Å, 3 Li at 2.04–2.13 Å
O ×1 at 0.0120 0.2171 0.5068; neighbours 2 Co at 1.92 Å, 1 Mn at 1.94 Å, 3 Li at 2.09–2.18 Å
O ×1 at 0.5139 0.2189 0.5101; neighbours 1 Mn at 1.89 Å, 2 Co at 1.92–1.95 Å, 3 Li at 2.06–2.20 Å
O ×1 at 0.3095 0.7729 0.1650; neighbours 1 Mn at 1.87 Å, 1 Co at 1.92 Å, 4 Li at 1.99–2.08 Å
O ×1 at 0.8340 0.7753 0.1657; neighbours 1 Mn at 1.89 Å, 1 Co at 1.90 Å, 4 Li at 1.98–2.11 Å
O ×1 at 0.9880 0.7810 0.4955; neighbours 1 Mn at 1.91 Å, 2 Co at 1.94–1.95 Å, 3 Li at 2.09–2.13 Å
O ×1 at 0.4837 0.7866 0.4902; neighbours 3 Co at 1.90–1.92 Å, 3 Li at 2.07–2.18 Å
O ×1 at 0.6635 0.7712 0.8144; neighbours 1 Mn at 1.85 Å, 1 Co at 1.91 Å, 4 Li at 1.99–2.15 Å
O ×1 at 0.1529 0.7755 0.8290; neighbours 1 Co at 1.94 Å, 2 Mn at 1.94 Å, 3 Li at 2.08 Å
Volume 191.7 Å³ per formula unit, formation energy -4540 kJ/mol